## Relaxed crystal structures (calculated, ±5 kJ/mol per atom)

### LiNiO2
Space group P-1 (No. 2), 20 atoms in the conventional cell
Cell: a = 4.959 Å, b = 4.970 Å, c = 7.467 Å, α = 101.56 °, β = 108.86 °, γ = 100.63 °
Li ×2 at 0.0997 0.7885 0.5945; neighbours 6 O at 2.00–2.17 Å
Li ×2 at 0.7179 0.6150 0.2182; neighbours 6 O at 1.97–2.29 Å
Li ×1 at 0.5000 0.5000 0.5000; neighbours 6 O at 2.02–2.17 Å
Ni ×2 at 0.3062 0.9040 0.3052; neighbours 6 O at 1.86–1.93 Å
Ni ×1 at 0.5000 0.0000 0.0000; neighbours 6 O at 1.88–2.16 Å
Ni ×2 at 0.1066 0.3057 0.1041; neighbours 6 O at 1.99–2.09 Å
O ×2 at 0.9276 0.9492 0.1577; neighbours 4 Ni at 1.93–2.16 Å, 2 Li at 2.00–2.10 Å
O ×2 at 0.3109 0.6857 0.0673; neighbours 4 Ni at 1.90–2.09 Å, 2 Li at 2.10–2.29 Å
O ×2 at 0.6757 0.8712 0.4584; neighbours 2 Ni at 1.86–1.88 Å, 4 Li at 2.02–2.17 Å
O ×2 at 0.5077 0.7792 0.7664; neighbours 3 Ni at 1.88–2.01 Å, 3 Li at 2.03–2.17 Å
O ×2 at 0.1170 0.5744 0.3439; neighbours 2 Ni at 1.86–1.99 Å, 4 Li at 1.97–2.13 Å
Volume 32.9 Å³ per formula unit, formation energy -593 kJ/mol

---

### BaMn2Ge2
Space group I4/mmm (No. 139), 10 atoms in the conventional cell
Cell: a = 4.437 Å, c = 11.136 Å
Ba ×2 at 0.0000 0.0000 0.0000; neighbours 8 Ge at 3.43 Å, 8 Mn at 3.56 Å, 4 Ba at 4.44 Å
Mn ×4 at 0.0000 0.5000 0.2500; neighbours 4 Ge at 2.63 Å, 4 Mn at 3.14 Å, 4 Ba at 3.56 Å
Ge ×4 at 0.5000 0.5000 0.1237; neighbours 4 Mn at 2.63 Å, 1 Ge at 2.75 Å, 4 Ba at 3.43 Å
Volume 109.6 Å³ per formula unit, formation energy -201 kJ/mol

---

### Ti6Co16Ge7
Space group Fm-3m (No. 225), 116 atoms in the conventional cell
Cell: a = 11.297 Å
Ti ×24 at 0.7990 0.0000 0.0000; neighbours 8 Co at 2.71–2.79 Å, 5 Ge at 2.88–3.38 Å, 4 Ti at 3.21 Å
Co ×32 at 0.3321 0.8321 0.3321; neighbours 3 Ge at 2.31 Å, 6 Co at 2.52–2.62 Å, 3 Ti at 2.71 Å
Co ×32 at 0.1195 0.6195 0.1195; neighbours 4 Ge at 2.34–2.48 Å, 6 Co at 2.52–2.70 Å, 3 Ti at 2.79 Å
Ge ×24 at 0.0000 0.7500 0.2500; neighbours 8 Co at 2.31–2.48 Å, 4 Ti at 2.88 Å
Ge ×4 at 0.0000 0.5000 0.0000; neighbours 8 Co at 2.34 Å, 6 Ti at 3.38 Å
Volume 360.5 Å³ per formula unit, formation energy -1123 kJ/mol

---

### GdGa3B4O12
Space group R32 (No. 155), 60 atoms in the conventional cell
Cell: a = 9.440 Å, c = 7.426 Å
Gd ×3 at 0.0000 0.0000 0.5000; neighbours 12 O at 2.34–3.11 Å
Ga ×9 at 0.4484 0.4484 0.5000; neighbours 6 O at 1.92–2.00 Å
B ×9 at 0.2211 0.8877 0.3333; neighbours 3 O at 1.37 Å
B ×3 at 0.3333 0.6667 0.6667; neighbours 3 O at 1.38 Å
O ×18 at 0.2138 0.0281 0.3153; neighbours 1 B at 1.37 Å, 1 Ga at 1.92 Å, 1 Gd at 2.34 Å
O ×9 at 0.4793 0.8127 0.6667; neighbours 1 B at 1.38 Å, 2 Ga at 1.98 Å
O ×9 at 0.0754 0.7420 0.3333; neighbours 1 B at 1.38 Å, 2 Ga at 2.00 Å, 2 Gd at 3.11 Å
Volume 191.0 Å³ per formula unit, formation energy -5277 kJ/mol